Formation energy in eV/atom of K2NaAX6, Fm-3m (calculated, ±0.03 eV/atom)

A \ X  F       Cl      Br
Ga     -3.117  -1.878  -1.491
In             -1.887  -1.524
Tl     -2.615          -1.326